## Relaxed crystal structures (calculated, machine-learned potential, ±5 kJ/mol per atom)

### YCrB4
Space group Pbam (No. 55), 24 atoms in the conventional cell
Cell: a = 5.919 Å, b = 11.442 Å, c = 3.443 Å
Y ×4 at 0.3757 0.6508 0.0000; neighbours 14 B at 2.61–2.74 Å, 4 Cr at 3.04–3.08 Å, 5 Y at 3.44–3.75 Å
Cr ×4 at 0.3771 0.9196 0.0000; neighbours 10 B at 2.25–2.31 Å, 3 Cr at 2.35–3.44 Å, 4 Y at 3.04–3.08 Å
B ×4 at 0.0251 0.6916 0.5000; neighbours 3 B at 1.74–1.83 Å, 2 Cr at 2.31 Å, 4 Y at 2.64–2.74 Å
B ×4 at 0.1134 0.5468 0.5000; neighbours 3 B at 1.72–1.74 Å, 4 Cr at 2.25 Å, 2 Y at 2.61 Å
B ×4 at 0.2813 0.3160 0.5000; neighbours 3 B at 1.80–1.83 Å, 2 Cr at 2.29 Å, 4 Y at 2.69–2.72 Å
B ×4 at 0.3628 0.4677 0.5000; neighbours 3 B at 1.73–1.80 Å, 2 Cr at 2.30 Å, 4 Y at 2.68–2.71 Å
Volume 58.3 Å³ per formula unit, formation energy -405 kJ/mol

### CsBF4
Space group Pnma (No. 62), 24 atoms in the conventional cell
Cell: a = 9.615 Å, b = 5.676 Å, c = 7.555 Å
Cs ×4 at 0.6912 0.7500 0.3395; neighbours 12 F at 3.04–3.40 Å
B ×4 at 0.0522 0.7500 0.6996; neighbours 4 F at 1.39 Å
F ×8 at 0.4277 0.0495 0.3053; neighbours 1 B at 1.40 Å, 3 Cs at 3.04–3.13 Å
F ×4 at 0.4174 0.7500 0.8668; neighbours 1 B at 1.39 Å, 3 Cs at 3.11–3.40 Å
F ×4 at 0.1497 0.7500 0.5633; neighbours 1 B at 1.39 Å, 3 Cs at 3.07–3.31 Å
Volume 103.1 Å³ per formula unit, formation energy -1906 kJ/mol

### Cs2H4B12F9
Space group P2_12_12_1 (No. 19), 108 atoms in the conventional cell
Cell: a = 9.137 Å, b = 10.389 Å, c = 14.621 Å
Cs ×4 at 0.5587 0.0006 0.1187; neighbours 9 F at 3.00–3.75 Å, 2 H at 3.22–3.29 Å, 2 B at 3.75–3.94 Å
Cs ×4 at 0.9256 0.8149 0.2918; neighbours 8 F at 3.00–3.43 Å, 3 H at 3.15–3.42 Å, 1 B at 3.83 Å
B ×4 at 0.5929 0.9892 0.4518; neighbours 1 F at 1.39 Å, 5 B at 1.77–1.79 Å
B ×4 at 0.1809 0.9171 0.0228; neighbours 1 F at 1.38 Å, 5 B at 1.77–1.80 Å
B ×4 at 0.8248 0.6417 0.5953; neighbours 1 F at 1.38 Å, 5 B at 1.78 Å
B ×4 at 0.8133 0.5893 0.4792; neighbours 1 F at 1.39 Å, 5 B at 1.76–1.79 Å
B ×4 at 0.4952 0.5796 0.1359; neighbours 1 F at 1.38 Å, 5 B at 1.78 Å
B ×4 at 0.0214 0.0085 0.0491; neighbours 1 F at 1.39 Å, 5 B at 1.77–1.78 Å
B ×4 at 0.9985 0.5925 0.6374; neighbours 1 F at 1.39 Å, 5 B at 1.78 Å
B ×4 at 0.6649 0.6364 0.0927; neighbours 1 F at 1.39 Å, 5 B at 1.78 Å
B ×4 at 0.6608 0.4982 0.1647; neighbours 1 H at 1.19 Å, 5 B at 1.77–1.78 Å, 1 Cs at 3.75 Å
B ×4 at 0.7755 0.5001 0.0675; neighbours 1 F at 1.39 Å, 5 B at 1.77–1.80 Å
B ×4 at 0.9809 0.6469 0.5227; neighbours 1 H at 1.18 Å, 5 B at 1.76–1.78 Å, 2 Cs at 3.83–3.94 Å
B ×4 at 0.5081 0.6314 0.0203; neighbours 1 H at 1.18 Å, 5 B at 1.77–1.79 Å
H ×4 at 0.4508 0.7265 0.9935; neighbours 1 B at 1.18 Å
H ×4 at 0.7119 0.5012 0.2396; neighbours 1 B at 1.19 Å, 1 Cs at 3.22 Å
H ×4 at 0.1332 0.6368 0.1749; neighbours 2 Cs at 3.15–3.42 Å
H ×4 at 0.5314 0.7545 0.5030; neighbours 1 B at 1.18 Å, 2 Cs at 3.23–3.29 Å
F ×4 at 0.5854 0.1432 0.2985; neighbours 1 B at 1.38 Å, 1 Cs at 3.03 Å
F ×4 at 0.7343 0.6526 0.4119; neighbours 1 B at 1.39 Å, 2 Cs at 3.00–3.14 Å
F ×4 at 0.7526 0.7509 0.6255; neighbours 1 B at 1.38 Å, 2 Cs at 3.11–3.29 Å
F ×4 at 0.5728 0.4975 0.5740; neighbours 1 B at 1.39 Å, 2 Cs at 3.06 Å
F ×4 at 0.7442 0.9815 0.4556; neighbours 1 B at 1.39 Å, 2 Cs at 3.00–3.39 Å
F ×4 at 0.2566 0.8533 0.0904; neighbours 1 B at 1.38 Å, 1 Cs at 3.18 Å
F ×4 at 0.0318 0.5135 0.3617; neighbours 1 B at 1.39 Å, 3 Cs at 3.07–3.75 Å
F ×4 at 0.7273 0.7506 0.1230; neighbours 1 B at 1.39 Å, 2 Cs at 3.02–3.13 Å
F ×4 at 0.5794 0.8425 0.2971; neighbours 1 B at 1.39 Å, 2 Cs at 3.09–3.18 Å
Volume 347.0 Å³ per formula unit, formation energy -3854 kJ/mol

---

## Relaxed crystal structures (±1.2 kcal/mol per atom)

### Cs2HB12F12
Space group P2_12_12_1 (No. 19), 108 atoms in the conventional cell
Cell: a = 9.632 Å, b = 10.313 Å, c = 14.568 Å
Cs ×4; neighbours 12 F at 3.03–3.91 Å
Cs ×4; neighbours 10 F at 3.05–3.77 Å, 2 H at 3.24–3.38 Å
B ×4; neighbours 1 F at 1.38 Å, 5 B at 1.78–1.80 Å
B ×4; neighbours 1 F at 1.38 Å, 5 B at 1.78–1.80 Å
B ×4; neighbours 1 F at 1.38 Å, 5 B at 1.78–1.79 Å
B ×4; neighbours 1 F at 1.37 Å, 5 B at 1.78–1.80 Å
B ×4; neighbours 1 F at 1.38 Å, 5 B at 1.78 Å
B ×4; neighbours 1 F at 1.38 Å, 5 B at 1.78–1.80 Å
B ×4; neighbours 1 F at 1.37 Å, 5 B at 1.78 Å
B ×4; neighbours 1 F at 1.38 Å, 5 B at 1.78–1.80 Å
B ×4; neighbours 1 F at 1.37 Å, 5 B at 1.79 Å
B ×4; neighbours 1 F at 1.38 Å, 5 B at 1.78 Å
B ×4; neighbours 1 F at 1.39 Å, 5 B at 1.78 Å
B ×4; neighbours 1 F at 1.38 Å, 5 B at 1.78–1.80 Å
H ×4; neighbours 2 Cs at 3.24–3.38 Å
F ×4; neighbours 1 B at 1.38 Å, 2 Cs at 3.09–3.20 Å
F ×4; neighbours 1 B at 1.38 Å, 1 Cs at 3.03 Å
F ×4; neighbours 1 B at 1.38 Å, 2 Cs at 3.19–3.52 Å
F ×4; neighbours 1 B at 1.38 Å, 2 Cs at 3.20–3.22 Å
F ×4; neighbours 1 B at 1.38 Å, 2 Cs at 3.11–3.17 Å
F ×4; neighbours 1 B at 1.38 Å, 2 Cs at 3.06 Å
F ×4; neighbours 1 B at 1.37 Å, 1 Cs at 3.14 Å
F ×4; neighbours 1 B at 1.39 Å, 2 Cs at 3.05–3.16 Å
F ×4; neighbours 1 B at 1.38 Å, 2 Cs at 3.13–3.49 Å
F ×4; neighbours 1 B at 1.37 Å, 2 Cs at 3.29–3.77 Å
F ×4; neighbours 1 B at 1.37 Å, 2 Cs at 3.27–3.91 Å
F ×4; neighbours 1 B at 1.38 Å, 2 Cs at 3.08–3.66 Å
Volume 361.8 Å³ per formula unit, formation energy -1148 kcal/mol

### CsPbBI2F4
Space group C2 (No. 5), 18 atoms in the conventional cell
Cell: a = 8.405 Å, b = 8.490 Å, c = 6.772 Å, β = 91.26 °
Cs ×2; neighbours 8 F at 3.41–3.84 Å, 4 I at 3.90–3.93 Å
B ×2; neighbours 4 F at 1.40 Å
Pb ×2; neighbours 4 F at 2.80–2.82 Å, 4 I at 3.11 Å
I ×4; neighbours 2 Pb at 3.11 Å, 2 Cs at 3.90–3.93 Å
F ×4; neighbours 1 B at 1.40 Å, 1 Pb at 2.82 Å, 2 Cs at 3.41–3.68 Å
F ×4; neighbours 1 B at 1.40 Å, 1 Pb at 2.80 Å, 2 Cs at 3.51–3.84 Å
Volume 241.6 Å³ per formula unit, formation energy -482 kcal/mol

### CsPbB3F12
Space group P1 (No. 1), 17 atoms in the conventional cell
Cell: a = 6.366 Å, b = 6.691 Å, c = 6.720 Å, α = 92.99 °, β = 100.11 °, γ = 100.89 °
Cs ×1; neighbours 12 F at 2.96–3.85 Å
B ×1; neighbours 4 F at 1.39 Å
B ×1; neighbours 4 F at 1.37–1.41 Å
B ×1; neighbours 4 F at 1.36–1.41 Å
Pb ×1; neighbours 10 F at 2.51–2.69 Å
F ×1; neighbours 1 B at 1.41 Å, 1 Pb at 2.51 Å, 1 Cs at 3.39 Å
F ×1; neighbours 1 B at 1.39 Å, 1 Pb at 2.65 Å, 1 Cs at 3.85 Å
F ×1; neighbours 1 B at 1.39 Å, 1 Pb at 2.67 Å, 1 Cs at 3.82 Å
F ×1; neighbours 1 B at 1.39 Å, 1 Pb at 2.64 Å, 1 Cs at 3.81 Å
F ×1; neighbours 1 B at 1.40 Å, 1 Pb at 2.69 Å, 1 Cs at 3.34 Å
F ×1; neighbours 1 B at 1.37 Å, 1 Cs at 2.98 Å
F ×1; neighbours 1 B at 1.41 Å, 1 Pb at 2.52 Å, 1 Cs at 3.40 Å
F ×1; neighbours 1 B at 1.41 Å, 1 Pb at 2.59 Å, 1 Cs at 3.40 Å
F ×1; neighbours 1 B at 1.36 Å, 1 Cs at 2.96 Å
F ×1; neighbours 1 B at 1.41 Å, 1 Pb at 2.69 Å, 1 Cs at 3.23 Å
F ×1; neighbours 1 B at 1.40 Å, 1 Pb at 2.52 Å, 1 Cs at 3.48 Å
F ×1; neighbours 1 B at 1.41 Å, 1 Pb at 2.59 Å, 1 Cs at 3.44 Å
Volume 275.6 Å³ per formula unit, formation energy -1195 kcal/mol

### CsGaHBP2O9
Space group P2_1/c (No. 14), 60 atoms in the conventional cell
Cell: a = 9.308 Å, b = 8.580 Å, c = 9.596 Å, β = 103.59 °
Cs ×4; neighbours 14 O at 3.04–4.04 Å
Ga ×4; neighbours 6 O at 1.90–2.08 Å
B ×4; neighbours 4 O at 1.45–1.48 Å
P ×4; neighbours 4 O at 1.51–1.57 Å
P ×4; neighbours 4 O at 1.51–1.55 Å
H ×4; neighbours 1 O at 0.96 Å
O ×4; neighbours 1 B at 1.47 Å, 1 P at 1.55 Å, 1 Cs at 3.60 Å
O ×4; neighbours 1 P at 1.52 Å, 1 Ga at 1.95 Å, 2 Cs at 3.19–4.04 Å
O ×4; neighbours 1 B at 1.45 Å, 1 P at 1.57 Å, 2 Cs at 3.16–3.27 Å
O ×4; neighbours 1 B at 1.46 Å, 1 P at 1.55 Å, 2 Cs at 3.04–3.98 Å
O ×4; neighbours 1 P at 1.51 Å, 1 Ga at 1.96 Å, 1 Cs at 3.16 Å
O ×4; neighbours 1 P at 1.52 Å, 1 Ga at 1.90 Å, 2 Cs at 3.16–3.18 Å
O ×4; neighbours 1 P at 1.51 Å, 1 Ga at 1.91 Å, 2 Cs at 3.07–3.87 Å
O ×4; neighbours 1 P at 1.51 Å, 1 Ga at 1.95 Å, 1 Cs at 3.29 Å
O ×4; neighbours 1 H at 0.96 Å, 1 B at 1.48 Å, 1 Ga at 2.08 Å, 1 Cs at 3.23 Å
Volume 186.2 Å³ per formula unit, formation energy -853 kcal/mol

### Cs2Ga2B2O7
Space group P2_1/c (No. 14), 52 atoms in the conventional cell
Cell: a = 8.774 Å, b = 8.009 Å, c = 12.143 Å, β = 103.65 °
Cs ×4; neighbours 11 O at 2.87–4.06 Å
Cs ×4; neighbours 13 O at 2.96–4.03 Å
Ga ×4; neighbours 4 O at 1.81–1.85 Å
Ga ×4; neighbours 4 O at 1.81–1.85 Å
B ×4; neighbours 3 O at 1.37 Å
B ×4; neighbours 3 O at 1.37 Å
O ×4; neighbours 1 B at 1.38 Å, 1 Ga at 1.84 Å, 3 Cs at 3.15–3.81 Å
O ×4; neighbours 1 B at 1.37 Å, 1 Ga at 1.85 Å, 3 Cs at 3.17–3.32 Å
O ×4; neighbours 1 B at 1.38 Å, 1 Ga at 1.84 Å, 3 Cs at 3.06–3.39 Å
O ×4; neighbours 1 B at 1.37 Å, 1 Ga at 1.83 Å, 5 Cs at 3.18–4.03 Å
O ×4; neighbours 1 B at 1.37 Å, 1 Ga at 1.83 Å, 4 Cs at 2.87–4.06 Å
O ×4; neighbours 1 B at 1.37 Å, 1 Ga at 1.85 Å, 3 Cs at 2.96–3.43 Å
O ×4; neighbours 2 Ga at 1.81 Å, 3 Cs at 3.04–3.60 Å
Volume 207.3 Å³ per formula unit, formation energy -741 kcal/mol

### CsLi2Gd4B5O15
Space group P2/c (No. 13), 108 atoms in the conventional cell
Cell: a = 10.582 Å, b = 6.448 Å, c = 20.005 Å, β = 105.44 °
Cs ×4; neighbours 16 O at 3.06–4.05 Å
Li ×4; neighbours 5 O at 1.91–2.13 Å
Li ×4; neighbours 5 O at 1.87–2.12 Å
Gd ×4; neighbours 8 O at 2.27–2.48 Å
Gd ×2; neighbours 9 O at 2.30–2.95 Å
Gd ×2; neighbours 9 O at 2.30–2.61 Å
Gd ×4; neighbours 7 O at 2.24–2.53 Å
Gd ×4; neighbours 7 O at 2.28–2.48 Å
B ×4; neighbours 3 O at 1.35–1.39 Å
B ×2; neighbours 3 O at 1.36 Å
B ×2; neighbours 3 O at 1.36 Å
B ×4; neighbours 3 O at 1.35–1.41 Å
B ×4; neighbours 3 O at 1.35–1.41 Å
B ×4; neighbours 3 O at 1.37 Å
O ×4; neighbours 1 B at 1.35 Å, 2 Li at 1.91–1.94 Å, 1 Gd at 2.27 Å, 1 Cs at 3.87 Å
O ×4; neighbours 1 B at 1.39 Å, 1 Li at 2.12 Å, 3 Gd at 2.42–2.49 Å
O ×4; neighbours 1 B at 1.39 Å, 1 Li at 2.13 Å, 3 Gd at 2.38–2.61 Å
O ×2; neighbours 1 B at 1.36 Å, 2 Li at 1.95 Å, 1 Gd at 2.30 Å, 2 Cs at 3.50 Å
O ×4; neighbours 1 B at 1.38 Å, 1 Li at 2.03 Å, 2 Gd at 2.36 Å, 2 Cs at 3.58–3.94 Å
O ×2; neighbours 1 B at 1.36 Å, 2 Li at 1.99 Å, 1 Gd at 2.30 Å, 2 Cs at 3.49 Å
O ×4; neighbours 1 B at 1.38 Å, 1 Li at 2.02 Å, 2 Gd at 2.38 Å, 2 Cs at 3.38–4.05 Å
O ×4; neighbours 1 B at 1.35 Å, 1 Li at 1.87 Å, 1 Gd at 2.28 Å, 1 Cs at 3.06 Å
O ×4; neighbours 1 B at 1.38 Å, 2 Gd at 2.24–2.40 Å, 1 Cs at 3.07 Å
O ×4; neighbours 1 B at 1.41 Å, 3 Gd at 2.33–2.53 Å
O ×4; neighbours 1 B at 1.35 Å, 1 Li at 1.91 Å, 1 Gd at 2.28 Å, 1 Cs at 3.11 Å
O ×4; neighbours 1 B at 1.41 Å, 3 Gd at 2.37–2.48 Å
O ×4; neighbours 1 B at 1.38 Å, 2 Gd at 2.27–2.38 Å, 1 Cs at 3.11 Å
O ×4; neighbours 1 B at 1.38 Å, 3 Gd at 2.35–2.95 Å, 1 Cs at 3.20 Å
O ×4; neighbours 1 B at 1.37 Å, 2 Gd at 2.30–2.52 Å, 2 Cs at 3.11–3.79 Å
O ×4; neighbours 1 B at 1.38 Å, 2 Gd at 2.35–2.39 Å, 2 Cs at 3.21–3.70 Å
Volume 328.9 Å³ per formula unit, formation energy -1973 kcal/mol